Crystal structures (computed, ±0.03 eV per atom)

### Pb4Re4O13
Space group F-43m (No. 216), 84 atoms in the conventional cell
Cell: a = 10.373 Å
Re ×16 at 0.1252 0.6252 0.3748; neighbours 6 O at 1.97–1.99 Å
Pb ×16 at 0.6271 0.6271 0.3729; neighbours 7 O at 2.28–2.62 Å
O ×24 at 0.0000 0.6979 0.5000; neighbours 2 Re at 1.99 Å, 2 Pb at 2.60 Å
O ×24 at 0.7500 0.5564 0.7500; neighbours 2 Re at 1.97 Å, 2 Pb at 2.62 Å
O ×4 at 0.0000 0.5000 0.0000; neighbours 4 Pb at 2.28 Å
Volume 279.0 Å³ per formula unit, formation energy -29.43 eV per formula unit

---

### MgLu2Se4
Space group P-1 (No. 2), 28 atoms in the conventional cell
Cell: a = 7.522 Å, b = 8.894 Å, c = 11.998 Å, α = 99.85 °, β = 96.24 °, γ = 91.59 °
Lu ×2 at 0.8563 0.2910 0.6535; neighbours 5 Se at 2.63–2.97 Å
Lu ×2 at 0.7473 0.1252 0.9975; neighbours 6 Se at 2.81–2.89 Å
Lu ×2 at 0.6326 0.4509 0.3375; neighbours 5 Se at 2.62–3.09 Å
Lu ×2 at 0.6384 0.9767 0.3536; neighbours 5 Se at 2.63–2.94 Å
Mg ×2 at 0.8648 0.7937 0.6923; neighbours 4 Se at 2.46–2.58 Å
Mg ×2 at 0.7551 0.6028 0.9943; neighbours 5 Se at 2.72–2.90 Å
Se ×2 at 0.8901 0.3489 0.8797; neighbours 2 Lu at 2.66–2.88 Å, 2 Mg at 2.72–2.90 Å
Se ×2 at 0.8894 0.8393 0.9014; neighbours 2 Mg at 2.46–2.76 Å, 2 Lu at 2.85–2.89 Å
Se ×2 at 0.8442 0.2349 0.4012; neighbours 1 Mg at 2.57 Å, 3 Lu at 2.68–2.97 Å
Se ×2 at 0.7977 0.7189 0.3599; neighbours 3 Lu at 2.62 Å
Se ×2 at 0.7040 0.0045 0.6025; neighbours 1 Mg at 2.58 Å, 3 Lu at 2.69–2.94 Å
Se ×2 at 0.6977 0.5414 0.5993; neighbours 1 Mg at 2.56 Å, 3 Lu at 2.67–3.09 Å
Se ×2 at 0.5915 0.9346 0.1292; neighbours 3 Lu at 2.64–2.82 Å
Se ×2 at 0.5966 0.3964 0.1102; neighbours 2 Lu at 2.67–2.88 Å, 2 Mg at 2.80 Å
Volume 196.3 Å³ per formula unit, formation energy -12.14 eV per formula unit

---

Crystal structures (±1.2 kcal/mol per atom)

MgPb2ReO6
Space group Fm-3m (No. 225), 40 atoms in the conventional cell
Cell: a = 7.901 Å
Mg ×4 at 0.0000 0.0000 0.0000
Re ×4 at 0.5000 0.0000 0.0000
Pb ×8 at 0.7500 0.7500 0.7500
O ×24 at 0.7411 0.0000 0.0000
Volume 123.3 Å³ per formula unit, formation energy -393 kcal/mol

---

Na2Ni4Mo4H5O20
Space group P1 (No. 1), 35 atoms in the conventional cell
Cell: a = 5.645 Å, b = 7.532 Å, c = 9.760 Å, α = 107.94 °, β = 93.24 °, γ = 94.17 °
Na ×1 at 0.4995 0.5041 0.0018
Na ×1 at 0.0045 0.9977 0.4992
Ni ×1 at 0.2508 0.2507 0.2491
Ni ×1 at 0.4901 0.0017 0.9988
Ni ×1 at 0.0100 0.4975 0.4965
Ni ×1 at 0.7439 0.7534 0.7511
Mo ×1 at 0.9674 0.1818 0.8991
Mo ×1 at 0.4811 0.6685 0.3986
Mo ×1 at 0.5370 0.3218 0.5987
Mo ×1 at 0.0201 0.8317 0.1039
H ×1 at 0.5357 0.0416 0.2667
H ×1 at 0.0864 0.5433 0.7742
H ×1 at 0.2172 0.7279 0.7468
H ×1 at 0.9636 0.4588 0.2309
H ×1 at 0.4171 0.9542 0.7312
O ×1 at 0.5248 0.1302 0.2128
O ×1 at 0.8199 0.2764 0.5344
O ×1 at 0.0892 0.3776 0.8619
O ×1 at 0.0677 0.6316 0.7193
O ×1 at 0.1814 0.1379 0.0300
O ×1 at 0.0809 0.0244 0.2677
O ×1 at 0.2911 0.7745 0.0281
O ×1 at 0.4224 0.4787 0.2332
O ×1 at 0.3222 0.3686 0.4686
O ×1 at 0.4125 0.1258 0.6324
O ×1 at 0.5949 0.8603 0.3552
O ×1 at 0.7066 0.6349 0.5286
O ×1 at 0.5772 0.5075 0.7639
O ×1 at 0.6871 0.2269 0.9656
O ×1 at 0.9259 0.9923 0.7363
O ×1 at 0.7974 0.8648 0.9736
O ×1 at 0.9757 0.3700 0.2846
O ×1 at 0.9055 0.6408 0.1486
O ×1 at 0.2083 0.7251 0.4731
O ×1 at 0.4350 0.8669 0.7855
Volume 392.4 Å³ per formula unit, formation energy -1339 kcal/mol

---

Mg6CrAl
Space group Amm2 (No. 38), 16 atoms in the conventional cell
Cell: a = 4.968 Å, b = 6.111 Å, c = 10.754 Å
Mg ×4 at 0.0000 0.2511 0.4173
Mg ×4 at 0.5000 0.7466 0.0852
Mg ×2 at 0.5000 0.0000 0.3305
Mg ×2 at 0.5000 0.5000 0.3285
Al ×2 at 0.0000 0.0000 0.1678
Cr ×2 at 0.0000 0.5000 0.1679
Volume 163.2 Å³ per formula unit, formation energy 22 kcal/mol

---

Cu3LuFe4O12
Space group R-3 (No. 148), 60 atoms in the conventional cell
Cell: a = 10.299 Å, c = 6.254 Å
Lu ×3 at 0.6667 0.3333 0.3333
Fe ×9 at 0.8333 0.6667 0.1667
Fe ×3 at 0.3333 0.6667 0.1667
Cu ×9 at 0.0000 0.5000 0.0000
O ×18 at 0.9578 0.7425 0.9157
O ×18 at 0.8173 0.4727 0.6554
Volume 191.5 Å³ per formula unit, formation energy -722 kcal/mol

---

K3Na5V2Mo6O24
Space group P1 (No. 1), 40 atoms in the conventional cell
Cell: a = 7.685 Å, b = 7.687 Å, c = 7.730 Å, α = 90.04 °, β = 90.13 °, γ = 90.04 °
K ×1 at 0.7467 0.7472 0.2498
K ×1 at 0.7466 0.2529 0.7498
K ×1 at 0.7465 0.7465 0.7498
Na ×1 at 0.7388 0.2605 0.2476
Na ×1 at 0.2588 0.2591 0.2474
Na ×1 at 0.2598 0.7396 0.2474
Na ×1 at 0.2594 0.2594 0.7470
Na ×1 at 0.2595 0.7399 0.7472
V ×1 at 0.4960 0.4997 0.9809
V ×1 at 0.4977 0.4980 0.4787
Mo ×1 at 0.0016 0.0004 0.9998
Mo ×1 at 0.4975 0.0011 0.0056
Mo ×1 at 0.0011 0.4990 0.0060
Mo ×1 at 0.0011 0.0007 0.4984
Mo ×1 at 0.4971 0.9999 0.5042
Mo ×1 at 0.0021 0.4993 0.5045
O ×1 at 0.0019 0.0014 0.2512
O ×1 at 0.4967 0.0017 0.2515
O ×1 at 0.0042 0.4982 0.2517
O ×1 at 0.4960 0.4974 0.2551
O ×1 at 0.0033 0.0005 0.7512
O ×1 at 0.4947 0.0010 0.7513
O ×1 at 0.0048 0.4993 0.7515
O ×1 at 0.4937 0.4992 0.7573
O ×1 at 0.0022 0.2481 0.0035
O ×1 at 0.4963 0.2486 0.0025
O ×1 at 0.0035 0.7516 0.0025
O ×1 at 0.4940 0.7525 0.0004
O ×1 at 0.0032 0.2481 0.5006
O ×1 at 0.4963 0.2482 0.4978
O ×1 at 0.0037 0.7515 0.5013
O ×1 at 0.4947 0.7516 0.4988
O ×1 at 0.7510 0.0016 0.0030
O ×1 at 0.2476 0.0014 0.0030
O ×1 at 0.7526 0.4978 0.0021
O ×1 at 0.2484 0.4993 0.0019
O ×1 at 0.7510 0.0012 0.5001
O ×1 at 0.2477 0.0005 0.5010
O ×1 at 0.7529 0.4971 0.4967
O ×1 at 0.2493 0.4990 0.4999
Volume 456.6 Å³ per formula unit, formation energy -2011 kcal/mol

---

Li4Cr3VO8
Space group P-1 (No. 2), 32 atoms in the conventional cell
Cell: a = 5.063 Å, b = 7.660 Å, c = 7.666 Å, α = 81.76 °, β = 70.97 °, γ = 83.76 °
Li ×2 at 0.0023 0.1247 0.6233
Li ×2 at 0.9995 0.3780 0.8739
Li ×2 at 0.0023 0.7501 0.7481
Li ×1 at 0.0000 0.0000 0.0000
Li ×1 at 0.0000 0.5000 0.5000
V ×2 at 0.4999 0.1877 0.9374
Cr ×2 at 0.4997 0.5629 0.8124
Cr ×2 at 0.4993 0.9377 0.6876
Cr ×2 at 0.4995 0.3125 0.5626
O ×2 at 0.2702 0.1551 0.7752
O ×2 at 0.7280 0.3462 0.7217
O ×2 at 0.2743 0.5303 0.6515
O ×2 at 0.7294 0.2198 0.0999
O ×2 at 0.2717 0.4071 0.0273
O ×2 at 0.2746 0.2800 0.4011
O ×2 at 0.7306 0.9693 0.8462
O ×2 at 0.2747 0.9052 0.5260
Volume 138.8 Å³ per formula unit, formation energy -899 kcal/mol

---

Crystal structure

Zr2RePd
Space group Fm-3m (No. 225), 16 atoms in the conventional cell
Cell: a = 6.584 Å
Zr ×8 at 0.2500 0.7500 0.7500; neighbours 4 Re at 2.85 Å, 4 Pd at 2.85 Å, 6 Zr at 3.29 Å
Re ×4 at 0.5000 0.5000 0.0000; neighbours 8 Zr at 2.85 Å, 6 Pd at 3.29 Å
Pd ×4 at 0.5000 0.5000 0.5000; neighbours 8 Zr at 2.85 Å, 6 Re at 3.29 Å
Volume 71.4 Å³ per formula unit, formation energy -42 kcal/mol

---

Crystal structure (±0.03 eV per atom)

Pr3ReO8
Space group P2_1/c (No. 14), 48 atoms in the conventional cell
Cell: a = 7.416 Å, b = 6.111 Å, c = 14.841 Å, β = 110.58 °
Pr ×4 at 0.1000 0.2417 0.6999
Pr ×4 at 0.1605 0.2947 0.4466
Pr ×4 at 0.6042 0.3103 0.1661
Re ×4 at 0.6791 0.2449 0.9092
O ×4 at 0.5258 0.2001 0.4774
O ×4 at 0.7507 0.9605 0.4047
O ×4 at 0.8296 0.3455 0.3314
O ×4 at 0.3724 0.0513 0.0905
O ×4 at 0.8159 0.4749 0.6734
O ×4 at 0.8540 0.9742 0.6601
O ×4 at 0.9047 0.3021 0.5169
O ×4 at 0.4736 0.2962 0.7909
Volume 157.4 Å³ per formula unit, formation energy -36.75 eV per formula unit

---

Polymorphs of Re3Pt (±0.6 kcal/mol)

1) P-6m2, 58.5 Å³ per formula unit, relative energy 16.5 kcal/mol
   Re: 12 Re at 2.71–2.76 Å
   Re: 9 Re at 2.71–2.76 Å, 3 Pt at 2.75 Å
   Pt: 6 Re at 2.75 Å, 6 Pt at 2.76 Å
2) P6_3/mmc, 58.1 Å³ per formula unit, relative energy 0.0 kcal/mol
   Re: 10 Re at 2.65–3.77 Å, 4 Pt at 2.75 Å
   Pt: 12 Re at 2.75 Å

---

Polymorphs of RePt (±7 meV/atom)

A) P-6m2, 29.3 Å³ per formula unit, energy above the lowest 0 meV/atom; a = 2.757 Å, c = 4.448 Å
   Re (0.333, 0.667, 0.000): 6 Pt at 2.73 Å, 6 Re at 2.76 Å
   Pt (0.667, 0.333, 0.500): 6 Re at 2.73 Å, 6 Pt at 2.76 Å

B) R-3m, 29.3 Å³ per formula unit, energy above the lowest 21 meV/atom; a = 2.738 Å, c = 13.537 Å
   Re (0.333, 0.667, 0.167): 6 Re at 2.74 Å, 6 Pt at 2.75 Å
   Pt (0.000, 0.000, 0.000): 6 Pt at 2.74 Å, 6 Re at 2.75 Å

---

Polymorphs of Rb3Re (±3 kJ/mol)

A) Cm, 202.7 Å³ per formula unit, relative energy 0.0 kJ/mol
   Rb: 4 Re at 4.03–4.04 Å, 10 Rb at 4.03–4.67 Å
   Rb: 4 Re at 4.03–4.05 Å, 10 Rb at 4.03–4.67 Å
   Rb: 8 Rb at 4.03 Å
   Re: 8 Rb at 4.03–4.05 Å
B) I4/mmm, 204.0 Å³ per formula unit, relative energy 0.2 kJ/mol
   Rb: 4 Re at 4.06 Å, 10 Rb at 4.06–5.05 Å
   Rb: 8 Rb at 4.06 Å, 4 Re at 4.49 Å
   Re: 12 Rb at 4.06–4.49 Å
C) Pm-3m, 209.6 Å³ per formula unit, relative energy 5.5 kJ/mol
   Rb: 4 Re at 4.20 Å, 8 Rb at 4.20 Å
   Re: 12 Rb at 4.20 Å

---

Polymorphs of Zr2ReRh

1) P4/mmm, 69.7 Å³ per formula unit, energy above the lowest 0.0 kJ/mol; a = 4.596 Å, c = 3.302 Å
   Zr (0.500, 0.000, 0.500): 4 Re at 2.83 Å, 4 Rh at 2.83 Å, 6 Zr at 3.25–3.30 Å
   Re (0.500, 0.500, 0.000): 8 Zr at 2.83 Å, 4 Rh at 3.25 Å, 2 Re at 3.30 Å
   Rh (0.000, 0.000, 0.000): 8 Zr at 2.83 Å, 4 Re at 3.25 Å, 2 Rh at 3.30 Å

2) Fm-3m, 69.8 Å³ per formula unit, energy above the lowest 0.6 kJ/mol; a = 6.535 Å
   Zr (0.750, 0.250, 0.750): 4 Re at 2.83 Å, 4 Rh at 2.83 Å, 6 Zr at 3.27 Å
   Re (0.000, 0.000, 0.500): 8 Zr at 2.83 Å, 6 Rh at 3.27 Å
   Rh (0.500, 0.000, 0.500): 8 Zr at 2.83 Å, 6 Re at 3.27 Å

---

Polymorphs of Hf2ReRu (±7 meV/atom)

a) P4/mmm, 67.7 Å³ per formula unit, relative energy 0 meV/atom; a = 4.584 Å, c = 3.222 Å
   Hf (0.500, 0.000, 0.000): 4 Ru at 2.80 Å, 4 Re at 2.80 Å, 6 Hf at 3.22–3.24 Å
   Re (0.000, 0.000, 0.500): 8 Hf at 2.80 Å, 2 Re at 3.22 Å, 4 Ru at 3.24 Å
   Ru (0.500, 0.500, 0.500): 8 Hf at 2.80 Å, 2 Ru at 3.22 Å, 4 Re at 3.24 Å

b) Fm-3m, 67.6 Å³ per formula unit, relative energy 8 meV/atom; a = 6.468 Å
   Hf (0.750, 0.250, 0.250): 4 Ru at 2.80 Å, 4 Re at 2.80 Å, 6 Hf at 3.23 Å
   Re (0.500, 0.500, 0.000): 8 Hf at 2.80 Å, 6 Ru at 3.23 Å
   Ru (0.000, 0.500, 0.000): 8 Hf at 2.80 Å, 6 Re at 3.23 Å

---

Crystal structure (±5 kJ/mol per atom)

### Ta2ReRu
Space group Fm-3m (No. 225), 16 atoms in the conventional cell
Cell: a = 6.323 Å
Ta ×8 at 0.2500 0.2500 0.7500; neighbours 4 Ru at 2.74 Å, 4 Re at 2.74 Å, 6 Ta at 3.16 Å
Re ×4 at 0.0000 0.0000 0.0000; neighbours 8 Ta at 2.74 Å, 6 Ru at 3.16 Å
Ru ×4 at 0.5000 0.5000 0.5000; neighbours 8 Ta at 2.74 Å, 6 Re at 3.16 Å
Volume 63.2 Å³ per formula unit, formation energy -157 kJ/mol